# Reactions of PbO with oxides of the alkali metals (computed, machine-learned potential, ±1.9 kcal/mol)

{"element": "Na", "reaction": "Na2O + PbO -> Na2PbO2", "reaction energy per formula unit formed (kcal/mol)": "-16"}
{"element": "K", "reaction": "K2O + PbO -> K2PbO2", "reaction energy per formula unit formed (kcal/mol)": "-26"}
{"element": "Rb", "reaction": "Rb2O + PbO -> Rb2PbO2", "reaction energy per formula unit formed (kcal/mol)": "-29"}
{"element": "Cs", "reaction": "Cs2O + PbO -> Cs2PbO2", "reaction energy per formula unit formed (kcal/mol)": "-28"}

# Reactions of Bi2O3 with oxides of the alkali metals (±3 kcal/mol)

element  reaction                    reaction energy per formula unit formed (kcal/mol)
Li       3 Li2O + Bi2O3 → 2 Li3BiO3  -9
Na       3 Na2O + Bi2O3 → 2 Na3BiO3  -39
K        3 K2O + Bi2O3 → 2 K3BiO3    -54
Rb       3 Rb2O + Bi2O3 → 2 Rb3BiO3  -57
Cs       3 Cs2O + Bi2O3 → 2 Cs3BiO3  -55

# Reactions of Bi2O3 with oxides of the alkali metals (±0.18 eV)

- Li: reaction 2 Li2O + Bi2O3 = Li4Bi2O5, energy per formula unit of product -0.32 eV, change in volume 8.4 %
- Na: reaction 2 Na2O + Bi2O3 = Na4Bi2O5, energy per formula unit of product -2.26 eV, change in volume 3.4 %
- K: reaction 2 K2O + Bi2O3 = K4Bi2O5, energy per formula unit of product -3.40 eV, change in volume 5.7 %